# Lowest-energy products of mixtures of solids, 0 K (calculated, machine-learned potential)

Sc2Se3 + Bi2Se3: no products of lower energy found
Rb2S + Mg: no products of lower energy found
Cr2O3 + 2 Ho → 2 Cr + Ho2O3   -7.82 ± 0.14 eV
Sr3N2 + YN: no products of lower energy found
Pm2O3 + Rb: no products of lower energy found
MgO + Pb: no products of lower energy found
3 As2O5 + 10 Tb → 6 As + 5 Tb2O3   -67.99 ± 0.6 eV
7 TiBr4 + 3 Hf → 3 HfBr4 + Ti7Br16   -9.66 ± 0.7 eV
Hf3N4 + LuN: no products of lower energy found
3 CdO + 2 Y → 3 Cd + Y2O3   -11.95 ± 0.16 eV